Crystal structures (calculated, machine-learned potential, ±0.7 kcal/mol per atom)

### KNb6Se8
Space group P-3 (No. 147), 15 atoms in the conventional cell
Cell: a = 10.033 Å, c = 3.485 Å
K ×1 at 0.0000 0.0000 0.5000
Nb ×6 at 0.1066 0.6190 0.2514
Se ×6 at 0.2801 0.9397 0.2468
Se ×2 at 0.6667 0.3333 0.2492
Volume 303.8 Å³ per formula unit, formation energy -378 kcal/mol

---

### NaV5O8
Space group C2 (No. 5), 56 atoms in the conventional cell
Cell: a = 17.513 Å, b = 2.972 Å, c = 14.141 Å, β = 124.36 °
Na ×4 at 0.5041 0.4981 0.7549
V ×2 at 0.0000 0.5097 0.0000
V ×4 at 0.1537 0.9975 0.1886
V ×4 at 0.1540 0.0020 0.6882
V ×2 at 0.0000 0.4893 0.5000
V ×4 at 0.7040 0.5036 0.0369
V ×4 at 0.2033 0.9980 0.5358
O ×4 at 0.0829 0.0121 0.0185
O ×4 at 0.0826 0.9879 0.5183
O ×4 at 0.0739 0.5085 0.1746
O ×4 at 0.0746 0.4912 0.6751
O ×4 at 0.6726 0.0223 0.9296
O ×4 at 0.1729 0.4795 0.4295
O ×4 at 0.7297 0.9970 0.1593
O ×4 at 0.2298 0.5028 0.6590
Volume 151.9 Å³ per formula unit, formation energy -783 kcal/mol

---

### LiFe2OF5
Space group P1 (No. 1), 27 atoms in the conventional cell
Cell: a = 4.544 Å, b = 8.626 Å, c = 8.634 Å, α = 60.19 °, β = 89.86 °, γ = 89.41 °
Li ×1 at 0.9919 0.3640 0.0075
Li ×1 at 0.0168 0.6448 0.3555
Li ×1 at 0.9905 0.0104 0.6379
Fe ×1 at 0.5186 0.6779 0.0100
Fe ×1 at 0.5288 0.3374 0.3236
Fe ×1 at 0.0068 0.0018 0.9989
Fe ×1 at 0.4691 0.9966 0.2951
Fe ×1 at 0.5326 0.2874 0.7010
Fe ×1 at 0.4838 0.6652 0.6644
O ×1 at 0.7230 0.4664 0.1144
O ×1 at 0.2297 0.8988 0.2078
O ×1 at 0.7777 0.1021 0.7918
F ×1 at 0.7567 0.1187 0.1054
F ×1 at 0.2630 0.2245 0.2265
F ×1 at 0.7229 0.1061 0.4241
F ×1 at 0.2668 0.5559 0.2277
F ×1 at 0.7597 0.7842 0.1146
F ×1 at 0.2880 0.2258 0.5512
F ×1 at 0.7380 0.4246 0.4642
F ×1 at 0.7160 0.7767 0.4479
F ×1 at 0.2708 0.5357 0.5774
F ×1 at 0.2590 0.8843 0.5393
F ×1 at 0.7252 0.4500 0.7746
F ×1 at 0.2453 0.2246 0.8907
F ×1 at 0.7165 0.7743 0.7739
F ×1 at 0.2590 0.5797 0.8808
F ×1 at 0.2435 0.8822 0.8938
Volume 97.9 Å³ per formula unit, formation energy -519 kcal/mol

---

### K2NaTaBr6
Space group Fm-3m (No. 225), 40 atoms in the conventional cell
Cell: a = 10.792 Å
K ×8 at 0.7500 0.2500 0.2500
Na ×4 at 0.0000 0.0000 0.5000
Ta ×4 at 0.0000 0.5000 0.5000
Br ×24 at 0.7412 0.0000 0.5000
Volume 314.2 Å³ per formula unit, formation energy -331 kcal/mol

* * *

Crystal structures (±1.5 kcal/mol per atom)

### MgCu2Fe4O8
Space group P1 (No. 1), 15 atoms in the conventional cell
Cell: a = 5.993 Å, b = 6.047 Å, c = 6.059 Å, α = 74.86 °, β = 60.44 °, γ = 60.63 °
Mg ×1 at 0.1170 0.6510 0.1185; neighbours 6 O at 2.01–2.20 Å
Fe ×1 at 0.6363 0.6226 0.6066; neighbours 6 O at 1.96–2.09 Å
Fe ×1 at 0.6332 0.5957 0.1314; neighbours 6 O at 1.89–2.27 Å
Fe ×1 at 0.6019 0.0540 0.7749; neighbours 4 O at 1.90–2.00 Å
Fe ×1 at 0.1471 0.6055 0.6075; neighbours 6 O at 1.90–2.14 Å
Cu ×1 at 0.0762 0.1043 0.8516; neighbours 3 O at 1.84–2.30 Å
Cu ×1 at 0.1510 0.1345 0.3584; neighbours 2 O at 1.84 Å
O ×1 at 0.8948 0.4416 0.2873; neighbours 1 Cu at 1.85 Å, 2 Fe at 1.95 Å, 1 Mg at 2.01 Å
O ×1 at 0.4084 0.4137 0.7820; neighbours 3 Fe at 1.90–2.04 Å, 1 Mg at 2.20 Å
O ×1 at 0.3737 0.8164 0.4447; neighbours 1 Cu at 1.84 Å, 3 Fe at 1.98–2.04 Å
O ×1 at 0.8392 0.8514 0.4788; neighbours 3 Fe at 1.91–2.08 Å, 1 Mg at 2.20 Å
O ×1 at 0.3805 0.8473 0.9270; neighbours 1 Cu at 1.90 Å, 3 Fe at 2.00–2.18 Å, 1 Mg at 2.14 Å
O ×1 at 0.3783 0.4437 0.2885; neighbours 2 Fe at 1.89–1.90 Å, 1 Mg at 2.02 Å
O ×1 at 0.8596 0.8500 0.9249; neighbours 3 Fe at 1.91–2.27 Å, 1 Mg at 2.11 Å, 1 Cu at 2.30 Å
O ×1 at 0.8779 0.4434 0.7929; neighbours 1 Cu at 1.84 Å, 3 Fe at 1.97–2.00 Å
Volume 166.4 Å³ per formula unit, formation energy -535 kcal/mol

### PrUN2
Space group R-3m (No. 166), 12 atoms in the conventional cell
Cell: a = 3.511 Å, c = 17.373 Å
Pr ×3 at 0.6667 0.3333 0.3333; neighbours 6 N at 2.61 Å
U ×3 at 0.0000 0.0000 0.5000; neighbours 6 N at 2.39 Å
N ×6 at 0.3333 0.6667 0.4277; neighbours 3 U at 2.39 Å, 3 Pr at 2.61 Å
Volume 61.8 Å³ per formula unit, formation energy -146 kcal/mol